## Crystal structures (calculated, ±0.07 eV per atom)

VSi2
Space group P6_222 (No. 180), 9 atoms in the conventional cell
Cell: a = 4.551 Å, c = 6.336 Å
V ×3; neighbours 10 Si at 2.50–2.66 Å, 4 V at 3.10 Å
Si ×6; neighbours 5 Si at 2.47–2.66 Å, 5 V at 2.50–2.66 Å
Volume 37.9 Å³ per formula unit, formation energy -1.30 eV per formula unit

Li3V3P8O29
Space group P1 (No. 1), 86 atoms in the conventional cell
Cell: a = 9.508 Å, b = 9.556 Å, c = 14.044 Å, α = 90.78 °, β = 91.47 °, γ = 119.22 °
Li: neighbours 4 O at 1.78–2.36 Å
V: neighbours 6 O at 1.71–2.08 Å
P: neighbours 4 O at 1.45–1.65 Å
O: neighbours 1 to 2 P at 1.45–1.65 Å, 0 to 2 Li at 1.78–2.36 Å, 0 to 1 V at 1.71–2.08 Å
Volume 556.4 Å³ per formula unit, formation energy -100.84 eV per formula unit

Rb3NpH4O7
Space group P2_1/c (No. 14), 60 atoms in the conventional cell
Cell: a = 6.384 Å, b = 11.185 Å, c = 13.516 Å, β = 116.72 °
Rb ×4; neighbours 10 O at 2.82–3.30 Å
Rb ×4; neighbours 11 O at 2.85–3.73 Å
Rb ×4; neighbours 11 O at 2.92–3.50 Å
Np ×4; neighbours 6 O at 1.89–2.35 Å
H ×4; neighbours 1 O at 0.97 Å
H ×4; neighbours 1 O at 0.97 Å
H ×4; neighbours 1 O at 0.99 Å
H ×4; neighbours 1 O at 1.00 Å
O ×4; neighbours 1 Np at 1.90 Å, 5 Rb at 2.82–3.32 Å
O ×4; neighbours 1 Np at 1.89 Å, 4 Rb at 2.91–2.96 Å
O ×4; neighbours 1 Np at 1.90 Å, 4 Rb at 2.85–3.24 Å
O ×4; neighbours 1 Np at 1.89 Å, 4 Rb at 2.92–3.06 Å
O ×4; neighbours 1 H at 0.97 Å, 1 Np at 2.33 Å, 5 Rb at 2.96–3.73 Å
O ×4; neighbours 1 H at 0.97 Å, 1 Np at 2.35 Å, 5 Rb at 2.95–3.73 Å
O ×4; neighbours 2 H at 0.99 Å, 5 Rb at 2.95–3.50 Å
Volume 215.5 Å³ per formula unit, formation energy -28.92 eV per formula unit

KSb2PS2O12
Space group P-1 (No. 2), 36 atoms in the conventional cell
Cell: a = 5.129 Å, b = 7.844 Å, c = 12.485 Å, α = 82.35 °, β = 87.61 °, γ = 86.42 °
K ×2; neighbours 11 O at 2.78–3.47 Å
Sb ×2; neighbours 3 O at 2.01–2.02 Å
Sb ×2; neighbours 4 O at 2.01–2.31 Å
P ×2; neighbours 4 O at 1.51–1.53 Å
S ×2; neighbours 4 O at 1.46–1.50 Å
S ×2; neighbours 4 O at 1.44–1.54 Å
O ×2; neighbours 1 S at 1.46 Å
O ×2; neighbours 1 S at 1.47 Å, 1 K at 2.83 Å
O ×2; neighbours 1 S at 1.47 Å
O ×2; neighbours 1 S at 1.50 Å, 1 Sb at 2.17 Å
O ×2; neighbours 1 S at 1.44 Å, 2 K at 2.78–2.92 Å
O ×2; neighbours 1 S at 1.46 Å, 1 K at 3.47 Å
O ×2; neighbours 1 S at 1.49 Å, 1 Sb at 2.31 Å, 2 K at 2.90–3.02 Å
O ×2; neighbours 1 S at 1.54 Å, 1 Sb at 2.11 Å, 2 K at 2.92–3.11 Å
O ×2; neighbours 1 P at 1.51 Å, 1 Sb at 2.02 Å
O ×2; neighbours 1 P at 1.53 Å, 1 Sb at 2.01 Å, 1 K at 3.06 Å
O ×2; neighbours 1 P at 1.53 Å, 1 Sb at 2.01 Å, 1 K at 2.80 Å
O ×2; neighbours 1 P at 1.53 Å, 1 Sb at 2.01 Å, 1 K at 3.09 Å
Volume 248.3 Å³ per formula unit, formation energy -33.34 eV per formula unit

Hf9W3B2
Space group P6_3/mmc (No. 194), 28 atoms in the conventional cell
Cell: a = 8.396 Å, c = 8.389 Å
Hf ×12; neighbours 2 B at 2.52–2.96 Å, 3 W at 2.91–3.01 Å, 9 Hf at 3.07–3.34 Å
Hf ×6; neighbours 2 W at 2.86 Å, 1 B at 3.02 Å, 12 Hf at 3.11–4.36 Å
B ×2; neighbours 6 W at 2.61 Å, 6 Hf at 2.96 Å
B ×2; neighbours 9 Hf at 2.52–3.02 Å
W ×6; neighbours 2 B at 2.61 Å, 2 W at 2.69 Å, 8 Hf at 2.86–3.01 Å
Volume 256.0 Å³ per formula unit, formation energy -1.17 eV per formula unit

ZrBC
Space group P6_3/mmc (No. 194), 6 atoms in the conventional cell
Cell: a = 2.932 Å, c = 7.650 Å
Zr ×2; neighbours 6 B at 2.55 Å, 6 C at 2.55 Å, 8 Zr at 2.93–3.82 Å
B ×2; neighbours 3 C at 1.69 Å, 6 Zr at 2.55 Å
C ×2; neighbours 3 B at 1.69 Å, 6 Zr at 2.55 Å
Volume 28.5 Å³ per formula unit, formation energy -1.32 eV per formula unit

CeSe2
Space group P1 (No. 1), 48 atoms in the conventional cell
Cell: a = 7.862 Å, b = 14.437 Å, c = 16.379 Å, α = 66.60 °, β = 77.81 °, γ = 78.02 °
Ce ×1; neighbours 8 Se at 2.90–4.01 Å
Ce ×1; neighbours 8 Se at 2.93–3.31 Å
Ce ×1; neighbours 8 Se at 2.86–3.73 Å
Ce ×1; neighbours 7 Se at 2.87–3.23 Å
Ce ×1; neighbours 8 Se at 2.90–3.48 Å
Ce ×1; neighbours 7 Se at 2.68–3.32 Å
Ce ×1; neighbours 9 Se at 2.87–3.46 Å
Ce ×1; neighbours 6 Se at 2.85–3.08 Å
Ce ×1; neighbours 7 Se at 2.82–3.45 Å
Ce ×1; neighbours 8 Se at 2.93–3.20 Å
Ce ×1; neighbours 7 Se at 2.90–3.23 Å
Ce ×1; neighbours 7 Se at 2.93–3.16 Å
Ce ×1; neighbours 5 Se at 2.85–2.97 Å
Ce ×1; neighbours 8 Se at 2.94–3.11 Å
Ce ×1; neighbours 8 Se at 2.91–3.26 Å
Ce ×1; neighbours 8 Se at 2.87–3.89 Å
Se ×1; neighbours 3 Ce at 2.87–2.90 Å
Se ×1; neighbours 4 Ce at 2.83–3.26 Å
Se ×1; neighbours 1 Se at 2.39 Å, 3 Ce at 3.04–3.13 Å
Se ×1; neighbours 4 Ce at 2.88–3.23 Å
Se ×1; neighbours 6 Ce at 2.95–3.45 Å
Se ×1; neighbours 1 Se at 2.39 Å, 2 Ce at 2.95–3.11 Å
Se ×1; neighbours 1 Se at 2.38 Å, 3 Ce at 2.94–3.19 Å
Se ×1; neighbours 1 Se at 2.45 Å, 4 Ce at 2.96–4.01 Å
Se ×1; neighbours 1 Se at 2.41 Å, 3 Ce at 3.05–3.24 Å
Se ×1; neighbours 4 Ce at 2.86–2.97 Å
Se ×1; neighbours 1 Se at 2.38 Å, 4 Ce at 3.07–3.89 Å
Se ×1; neighbours 4 Ce at 2.85–3.18 Å
Se ×1; neighbours 1 Se at 2.45 Å, 3 Ce at 3.04–3.14 Å
Se ×1; neighbours 1 Se at 2.38 Å, 3 Ce at 2.87–3.31 Å
Se ×1; neighbours 4 Ce at 2.85–2.97 Å
Se ×1; neighbours 1 Se at 2.38 Å, 4 Ce at 2.96–3.10 Å
Se ×1; neighbours 6 Ce at 3.06–3.35 Å
Se ×1; neighbours 1 Se at 2.41 Å, 3 Ce at 3.01–3.23 Å
Se ×1; neighbours 4 Ce at 2.95–3.00 Å
Se ×1; neighbours 4 Ce at 2.82–2.95 Å
Se ×1; neighbours 4 Ce at 2.87–3.08 Å
Se ×1; neighbours 4 Ce at 2.93–3.13 Å
Se ×1; neighbours 4 Ce at 2.90–3.31 Å
Se ×1; neighbours 4 Ce at 2.92–3.01 Å
Se ×1; neighbours 3 Ce at 2.68–3.01 Å
Se ×1; neighbours 1 Se at 2.38 Å, 2 Ce at 2.93–2.95 Å
Se ×1; neighbours 4 Ce at 2.85–3.19 Å
Se ×1; neighbours 1 Se at 2.37 Å, 2 Ce at 2.93–3.04 Å
Se ×1; neighbours 5 Ce at 2.93–3.73 Å
Se ×1; neighbours 5 Ce at 2.91–3.25 Å
Se ×1; neighbours 1 Se at 2.38 Å, 4 Ce at 2.97–3.46 Å
Se ×1; neighbours 1 Se at 2.37 Å, 3 Ce at 2.94–3.04 Å
Volume 103.2 Å³ per formula unit, formation energy -5.11 eV per formula unit

NaY2Ge2P3S3O24
Space group P1 (No. 1), 105 atoms in the conventional cell
Cell: a = 8.141 Å, b = 8.238 Å, c = 22.635 Å, α = 89.27 °, β = 89.05 °, γ = 60.40 °
Na: neighbours 7 O at 2.26–2.93 Å
Y: neighbours 6 to 8 O at 2.14–3.11 Å
Ge: neighbours 6 O at 1.76–2.18 Å
P: neighbours 4 O at 1.49–1.58 Å
S: neighbours 4 O at 1.44–1.52 Å
O: neighbours 0 to 1 P at 1.49–1.58 Å, 0 to 1 Ge at 1.76–2.18 Å, 0 to 1 Na at 2.26–2.93 Å, 0 to 1 S at 1.44–1.52 Å, 0 to 2 Y at 2.14–3.11 Å
Volume 439.9 Å³ per formula unit, formation energy -81.75 eV per formula unit

---

## Crystal structures (±5 kJ/mol per atom)

### NaMg6Fe
Space group Amm2 (No. 38), 16 atoms in the conventional cell
Cell: a = 5.040 Å, b = 6.385 Å, c = 10.776 Å
Na ×2 at 0.5000 0.5000 0.1629; neighbours 10 Mg at 3.03–3.23 Å, 2 Fe at 3.24 Å
Mg ×4 at 0.0000 0.2456 0.0853; neighbours 2 Fe at 2.96–3.30 Å, 8 Mg at 3.08–3.25 Å, 2 Na at 3.11 Å
Mg ×2 at 0.0000 0.5000 0.8382; neighbours 10 Mg at 3.12–3.15 Å, 2 Fe at 3.20 Å
Mg ×4 at 0.5000 0.2353 0.9070; neighbours 2 Fe at 2.99 Å, 8 Mg at 3.01–3.38 Å, 2 Na at 3.03–3.23 Å
Mg ×2 at 0.5000 0.5000 0.6623; neighbours 10 Mg at 3.08–3.15 Å, 2 Na at 3.19 Å
Fe ×2 at 0.0000 0.5000 0.3519; neighbours 10 Mg at 2.96–3.30 Å, 2 Na at 3.24 Å
Volume 173.4 Å³ per formula unit, formation energy 171 kJ/mol

---

### MgH6Cl2
Space group P1 (No. 1), 9 atoms in the conventional cell
Cell: a = 3.506 Å, b = 8.091 Å, c = 8.102 Å, α = 73.41 °, β = 82.53 °, γ = 82.49 °
Mg ×1 at 0.0014 0.0000 0.9988; neighbours 2 Mg at 3.51 Å
H ×1 at 0.5888 0.7684 0.7643; neighbours 1 Cl at 1.28 Å
H ×1 at 0.4114 0.2309 0.2388; neighbours 1 Cl at 1.28 Å
H ×1 at 0.4339 0.3336 0.6281; neighbours 1 H at 0.74 Å
H ×1 at 0.5647 0.6683 0.3697; neighbours 1 H at 0.74 Å
H ×1 at 0.5666 0.3720 0.6682; neighbours 1 H at 0.74 Å
H ×1 at 0.4351 0.6272 0.3307; neighbours 1 H at 0.74 Å
Cl ×1 at 0.9049 0.7037 0.6981; neighbours 1 H at 1.28 Å
Cl ×1 at 0.0933 0.2958 0.3033; neighbours 1 H at 1.28 Å
Volume 217.3 Å³ per formula unit, formation energy -89 kJ/mol

---

### K3Zn
Space group I4/mmm (No. 139), 8 atoms in the conventional cell
Cell: a = 5.882 Å, c = 11.320 Å
K ×4 at 0.5000 0.0000 0.7500; neighbours 8 K at 4.08–4.16 Å
K ×2 at 0.5000 0.5000 0.0000; neighbours 8 K at 4.08 Å
Zn ×2 at 0.5000 0.5000 0.5000
Volume 195.8 Å³ per formula unit, formation energy 74 kJ/mol